Relaxed crystal structures (computed, ±0.03 eV per atom)

### Li3Co2OF5
Space group F222 (No. 22), 88 atoms in the conventional cell
Cell: a = 5.869 Å, b = 8.224 Å, c = 17.433 Å
Li ×4 at 0.5000 0.5000 0.5000; neighbours 4 F at 2.08 Å, 2 O at 2.11 Å
Li ×8 at 0.2500 0.7500 0.4203; neighbours 2 O at 2.02 Å, 4 F at 2.03–2.18 Å
Li ×4 at 0.2500 0.2500 0.2500; neighbours 6 F at 2.00–2.13 Å
Li ×8 at 0.5000 0.0000 0.3223; neighbours 6 F at 1.91–2.19 Å
Co ×4 at 0.5000 0.0000 0.5000; neighbours 2 O at 2.01 Å, 4 F at 2.06 Å
Co ×4 at 0.7500 0.7500 0.7500; neighbours 6 F at 1.98–2.08 Å
Co ×8 at 0.7500 0.7500 0.4211; neighbours 2 O at 2.01 Å, 4 F at 2.08–2.12 Å
O ×8 at 0.5000 0.7560 0.5000; neighbours 3 Co at 2.01 Å, 3 Li at 2.02–2.11 Å
F ×16 at 0.2527 0.9972 0.4162; neighbours 3 Li at 2.03–2.19 Å, 2 Co at 2.06–2.08 Å
F ×8 at 0.2500 0.5095 0.2500; neighbours 3 Li at 1.94–2.13 Å, 1 Co at 1.98 Å
F ×16 at 0.9912 0.7312 0.3308; neighbours 3 Li at 1.91–2.18 Å, 2 Co at 2.08–2.12 Å
Volume 105.2 Å³ per formula unit, formation energy -27.52 eV per formula unit

---

### Li3Co8O4F12
Space group Cm (No. 8), 54 atoms in the conventional cell
Cell: a = 10.453 Å, b = 5.985 Å, c = 10.035 Å, β = 110.74 °
Li ×2 at 0.5003 0.5000 0.9953; neighbours 1 O at 1.95 Å, 5 F at 1.97–2.03 Å
Li ×2 at 0.3157 0.5000 0.4316; neighbours 4 F at 1.83–1.86 Å
Li ×2 at 0.6909 0.5000 0.5688; neighbours 3 F at 1.84–1.88 Å, 1 O at 2.00 Å
Co ×4 at 0.7439 0.2622 0.9917; neighbours 3 O at 2.02–2.12 Å, 3 F at 2.12–2.20 Å
Co ×4 at 0.5061 0.7565 0.2608; neighbours 4 F at 1.98–2.19 Å, 2 O at 2.00–2.15 Å
Co ×2 at 0.2528 0.0000 0.2709; neighbours 2 O at 1.80–1.96 Å, 4 F at 1.98–2.09 Å
Co ×4 at 0.5055 0.7516 0.7533; neighbours 4 F at 2.00–2.12 Å, 2 O at 2.03–2.11 Å
Co ×2 at 0.7384 0.0000 0.7295; neighbours 5 F at 1.98–2.11 Å, 1 O at 2.02 Å
O ×2 at 0.3581 0.0000 0.1436; neighbours 5 Co at 1.96–2.15 Å
O ×2 at 0.6275 0.5000 0.3557; neighbours 3 Co at 1.80–2.00 Å, 1 Li at 2.00 Å
O ×2 at 0.6143 0.5000 0.8783; neighbours 1 Li at 1.95 Å, 4 Co at 2.02–2.03 Å
O ×2 at 0.6417 0.0000 0.8712; neighbours 5 Co at 2.02–2.11 Å
F ×4 at 0.1241 0.2273 0.1276; neighbours 1 Li at 2.02 Å, 3 Co at 2.09–2.15 Å
F ×2 at 0.3823 0.5000 0.1177; neighbours 1 Li at 2.03 Å, 4 Co at 2.19–2.20 Å
F ×4 at 0.3752 0.7516 0.3682; neighbours 1 Li at 1.83 Å, 2 Co at 1.98–2.02 Å
F ×2 at 0.6282 0.0000 0.3654; neighbours 1 Li at 1.83 Å, 2 Co at 1.98 Å
F ×2 at 0.3833 0.0000 0.6471; neighbours 1 Li at 1.88 Å, 2 Co at 2.00 Å
F ×4 at 0.6212 0.7482 0.6279; neighbours 1 Li at 1.84 Å, 2 Co at 1.98–2.03 Å
F ×2 at 0.3758 0.5000 0.6299; neighbours 1 Li at 1.86 Å, 3 Co at 2.02–2.11 Å
F ×4 at 0.8748 0.2238 0.8729; neighbours 1 Li at 1.97 Å, 3 Co at 2.11 Å
Volume 293.6 Å³ per formula unit, formation energy -56.95 eV per formula unit

---

### Li8CoO5F
Space group P2_1 (No. 4), 30 atoms in the conventional cell
Cell: a = 5.459 Å, b = 10.711 Å, c = 5.498 Å, β = 119.69 °
Li ×2 at 0.3173 0.2276 0.0232; neighbours 3 O at 1.88–1.97 Å, 1 F at 2.15 Å
Li ×2 at 0.3598 0.8789 0.9828; neighbours 3 O at 1.88–2.10 Å, 1 F at 2.03 Å
Li ×2 at 0.3340 0.5857 0.6696; neighbours 4 O at 1.89–2.17 Å
Li ×2 at 0.3353 0.0685 0.6691; neighbours 3 O at 1.85–1.87 Å
Li ×2 at 0.7109 0.2280 0.6850; neighbours 3 O at 1.89–1.98 Å, 1 F at 2.12 Å
Li ×2 at 0.6157 0.8773 0.6330; neighbours 3 O at 1.89–2.13 Å, 1 F at 1.99 Å
Li ×2 at 0.0196 0.7282 0.7080; neighbours 3 O at 1.89–1.98 Å, 1 F at 2.13 Å
Li ×2 at 0.9865 0.3778 0.6176; neighbours 3 O at 1.89–2.13 Å, 1 F at 2.00 Å
Co ×2 at 0.9941 0.0124 0.9996; neighbours 4 O at 1.81–1.98 Å
O ×2 at 0.3244 0.0529 0.9986; neighbours 4 Li at 1.85–1.89 Å, 1 Co at 1.86 Å
O ×2 at 0.3302 0.7886 0.6661; neighbours 7 Li at 1.91–2.17 Å
O ×2 at 0.0024 0.3277 0.9994; neighbours 6 Li at 1.97–2.13 Å, 1 Co at 1.98 Å
O ×2 at 0.6793 0.0518 0.6747; neighbours 1 Co at 1.81 Å, 4 Li at 1.87–1.89 Å
O ×2 at 0.9929 0.5524 0.6741; neighbours 1 Co at 1.81 Å, 4 Li at 1.86–1.91 Å
F ×2 at 0.3359 0.2949 0.6652; neighbours 6 Li at 1.99–2.15 Å
Volume 139.6 Å³ per formula unit, formation energy -31.12 eV per formula unit